# Crystal structures of Na2FeO2 (computed, machine-learned potential, ±3 kJ/mol)

a) P2_1/c, 65.4 Å³ per formula unit, energy above the lowest 17.1 kJ/mol; a = 7.920 Å, b = 5.874 Å, c = 5.652 Å, β = 95.6 °
   Na (0.519, 0.744, 0.506): 4 O at 2.32–2.42 Å
   Na (0.833, 0.336, 0.942): 6 O at 2.31–3.02 Å
   Fe (0.854, 0.636, 0.335): 4 O at 1.90–2.14 Å
   O (0.650, 0.029, 0.759): 1 Fe at 1.90 Å, 6 Na at 2.32–2.54 Å
   O (0.943, 0.600, 0.695): 3 Fe at 1.91–2.14 Å, 4 Na at 2.31–3.02 Å
b) Pbcn, 76.7 Å³ per formula unit, energy above the lowest 16.8 kJ/mol; a = 15.620 Å, b = 6.839 Å, c = 5.745 Å
   Na (0.000, 0.075, 0.250): 6 O at 2.34–3.04 Å
   Na (0.000, 0.648, 0.250): 6 O at 2.38–2.68 Å
   Na (0.834, 0.126, 0.602): 3 O at 2.28–2.30 Å
   Fe (0.871, 0.368, 0.098): 3 O at 1.84–1.89 Å
   O (0.903, 0.859, 0.450): 1 Fe at 1.84 Å, 5 Na at 2.28–2.41 Å
   O (0.883, 0.400, 0.421): 2 Fe at 1.88 Å, 4 Na at 2.28–3.04 Å
c) Immm, 67.6 Å³ per formula unit, energy above the lowest 0.0 kJ/mol; a = 2.984 Å, b = 4.510 Å, c = 10.049 Å
   Na (0.000, 0.500, 0.690): 4 O at 2.31 Å
   Fe (0.500, 0.000, 0.500): 4 O at 2.01 Å
   O (0.500, 0.500, 0.866): 2 Fe at 2.01 Å, 4 Na at 2.31 Å